# R3Cu4Ge4 (Immm), R = Sm, Ho, Er and Tm (calculated, ±0.05 eV/atom)

Sm3Cu4Ge4: a 4.243 Å; b 6.646 Å; c 14.011 Å; formation energy from the elements -0.711 eV/atom. Ho3Cu4Ge4: a 4.154 Å; b 6.586 Å; c 13.750 Å; formation energy from the elements -0.726 eV/atom. Er3Cu4Ge4: a 4.138 Å; b 6.578 Å; c 13.704 Å; formation energy from the elements -0.722 eV/atom. Tm3Cu4Ge4: a 4.126 Å; b 6.570 Å; c 13.661 Å; formation energy from the elements -0.708 eV/atom.


# R4Mo4O11 (Pbam), R = Sm, Gd, Tb, Ho, Er and Tm (±0.03 eV per atom)

- Sm4Mo4O11: a 10.867 Å, b 16.087 Å, c 5.704 Å, volume per formula unit 249.3 Å³, R–O distance 2.26 Å, energy of formation -54.80 eV per formula unit
- Gd4Mo4O11: a 10.743 Å, b 15.909 Å, c 5.679 Å, volume per formula unit 242.7 Å³, R–O distance 2.25 Å, energy of formation -55.27 eV per formula unit
- Tb4Mo4O11: a 10.670 Å, b 15.809 Å, c 5.670 Å, volume per formula unit 239.1 Å³, R–O distance 2.23 Å, energy of formation -55.82 eV per formula unit
- Ho4Mo4O11: a 10.605 Å, b 15.722 Å, c 5.640 Å, volume per formula unit 235.1 Å³, R–O distance 2.21 Å, energy of formation -56.17 eV per formula unit
- Er4Mo4O11: a 10.576 Å, b 15.681 Å, c 5.629 Å, volume per formula unit 233.4 Å³, R–O distance 2.20 Å, energy of formation -56.32 eV per formula unit
- Tm4Mo4O11: a 10.541 Å, b 15.637 Å, c 5.617 Å, volume per formula unit 231.5 Å³, R–O distance 2.19 Å, energy of formation -56.19 eV per formula unit


# Er4AGa12 (Im-3m), A = Ni, Pd and Pt (±0.05 eV/atom)

Er4NiGa12: a 8.435 Å; A–Ga distance 2.42 Å; formation energy from the elements -0.649 eV/atom. Er4PdGa12: a 8.484 Å; A–Ga distance 2.50 Å; formation energy from the elements -0.692 eV/atom. Er4PtGa12: a 8.481 Å; A–Ga distance 2.51 Å; formation energy from the elements -0.709 eV/atom.